## Lowest-energy products of mixtures of solids, 0 K (calculated)

HgS + MgS: no products of lower energy found
NaBr + Ho: no products of lower energy found
CrBr3 + GeBr4: no products of lower energy found
RuF4 + Hf -> Ru + HfF4   -274 ± 3 kcal/mol
EuS + Yb2S3: no products of lower energy found
TlCl3 + NbCl5: no products of lower energy found
PtO2 + 4 SrO -> Sr4PtO6   -40 ± 4 kcal/mol
HgO + Fe2O3: no products of lower energy found


## Polymorphs of Hg3SO6 (±1.5 kcal/mol)

A) P3_121, 142.5 Å³ per formula unit, relative energy 0.5 kcal/mol
   Hg: 6 O at 2.06–2.75 Å
   S: 4 O at 1.47 Å
   O: 0 to 1 S at 1.47 Å, 2 to 4 Hg at 2.06–2.75 Å

B) P3_1, 141.9 Å³ per formula unit, relative energy 0.0 kcal/mol
   Hg: 5 to 7 O at 2.06–2.77 Å
   S: 4 O at 1.47 Å
   O: 0 to 1 S at 1.47 Å, 2 to 4 Hg at 2.06–2.77 Å


## Lowest-energy products of mixtures of solids, 0 K

3 HgS + 2 Pr = 3 Hg + Pr2S3   -245 ± 6 kcal/mol
ThS2 + Er2S3: no products of lower energy found
SbF5 + YF3: no products of lower energy found
CsCl + Pd: no products of lower energy found
TbCl3 + SiCl4: no products of lower energy found
2 UCl6 + 3 Co = 3 CoCl2 + 2 UCl3   -126 ± 8 kcal/mol
RhI3 + EuI2: no products of lower energy found
SnSe + BeSe: no products of lower energy found
MoS2 + Ga2S3: no products of lower energy found
WCl6 + LiCl: no products of lower energy found